Crystal structure (calculated, from a machine-learned potential, ±0.05 eV per atom)

### LiSrMg14
Space group P-6m2 (No. 187), 16 atoms in the conventional cell
Cell: a = 6.576 Å, c = 10.408 Å
Sr ×1 at 0.0000 0.0000 0.5000; neighbours 12 Mg at 3.29–3.34 Å
Li ×1 at 0.0000 0.0000 0.0000; neighbours 12 Mg at 3.12–3.29 Å
Mg ×3 at 0.9952 0.4976 0.0000; neighbours 10 Mg at 3.12–3.34 Å, 2 Li at 3.29 Å
Mg ×3 at 0.0144 0.5072 0.5000; neighbours 10 Mg at 3.15–3.43 Å, 2 Sr at 3.29 Å
Mg ×6 at 0.1684 0.8316 0.2371; neighbours 10 Mg at 3.12–3.32 Å, 1 Li at 3.12 Å, 1 Sr at 3.34 Å
Mg ×2 at 0.6667 0.3333 0.2591; neighbours 12 Mg at 3.19–3.30 Å
Volume 389.7 Å³ per formula unit, formation energy 0.57 eV per formula unit


Crystal structures (±0.05 eV/atom)

LiMg14Ti
Space group Amm2 (No. 38), 32 atoms in the conventional cell
Cell: a = 10.076 Å, b = 6.394 Å, c = 10.931 Å
Li ×2 at 0.5000 0.0000 0.6643
Mg ×2 at 0.0000 0.5000 0.6651
Mg ×2 at 0.0000 0.0000 0.6657
Mg ×4 at 0.5000 0.2549 0.9177
Mg ×4 at 0.0000 0.2502 0.9162
Mg ×8 at 0.2580 0.2470 0.0866
Mg ×4 at 0.2552 0.5000 0.8299
Mg ×4 at 0.2561 0.0000 0.8330
Ti ×2 at 0.5000 0.5000 0.6655
Volume 352.1 Å³ per formula unit, formation energy 0.048 eV/atom

LiMg14Ti
Space group P-6m2 (No. 187), 16 atoms in the conventional cell
Cell: a = 6.353 Å, c = 10.060 Å
Li ×1 at 0.6667 0.3333 0.5000
Mg ×3 at 0.6702 0.8351 0.0000
Mg ×3 at 0.6678 0.8339 0.5000
Mg ×6 at 0.8287 0.1713 0.2466
Mg ×2 at 0.3333 0.6667 0.2479
Ti ×1 at 0.6667 0.3333 0.0000
Volume 351.6 Å³ per formula unit, formation energy 0.034 eV/atom
Same arrangement of atoms: Mg14AlGa, Mg14ZrZn, Mg14HfZn, Mg14NbSb

Li2MgTl
Space group F-43m (No. 216), 16 atoms in the conventional cell
Cell: a = 6.727 Å
Li ×4 at 0.5000 0.5000 0.5000
Li ×4 at 0.2500 0.7500 0.7500
Mg ×4 at 0.7500 0.2500 0.2500
Tl ×4 at 0.5000 0.5000 0.0000
Volume 76.1 Å³ per formula unit, formation energy -0.260 eV/atom
Same arrangement of atoms: Be2CoSi, Li2AuSi, Li2ZnSn, Li2AlGa

Li2MgTl
Space group Fm-3m (No. 225), 16 atoms in the conventional cell
Cell: a = 6.623 Å
Li ×8 at 0.7500 0.7500 0.7500
Mg ×4 at 0.0000 0.5000 0.0000
Tl ×4 at 0.0000 0.0000 0.0000
Volume 72.6 Å³ per formula unit, formation energy -0.235 eV/atom
Same arrangement of atoms: Li2CaAl, CaYbCd2, NdTmIn2, EuCdHg2

LiMg2Tl
Space group Fm-3m (No. 225), 16 atoms in the conventional cell
Cell: a = 6.862 Å
Li ×4 at 0.0000 0.0000 0.0000
Mg ×8 at 0.2500 0.2500 0.7500
Tl ×4 at 0.5000 0.0000 0.0000
Volume 80.8 Å³ per formula unit, formation energy -0.173 eV/atom
Same arrangement of atoms: LiGd2Al, BeCo2Ge, Er2AgIn, La2AgCd

LiMg6V
Space group P4/mmm (No. 123), 8 atoms in the conventional cell
Cell: a = 6.210 Å, c = 4.309 Å
Li ×1 at 0.0000 0.0000 0.0000
Mg ×2 at 0.5000 0.0000 0.0000
Mg ×4 at 0.2582 0.2582 0.5000
V ×1 at 0.5000 0.5000 0.0000
Volume 166.2 Å³ per formula unit, formation energy 0.132 eV/atom
Same arrangement of atoms: LiMg6Mo, LiMg6W

LiMg6W
Space group P4/mmm (No. 123), 8 atoms in the conventional cell
Cell: a = 6.034 Å, c = 4.363 Å
Li ×1 at 0.0000 0.0000 0.0000
Mg ×2 at 0.0000 0.5000 0.0000
Mg ×4 at 0.2633 0.2633 0.5000
W ×1 at 0.5000 0.5000 0.0000
Volume 158.9 Å³ per formula unit, formation energy 0.250 eV/atom
Same arrangement of atoms: LiMg6V, LiMg6Mo

LiMg14W
Space group P-6m2 (No. 187), 16 atoms in the conventional cell
Cell: a = 6.261 Å, c = 9.996 Å
Li ×1 at 0.6667 0.3333 0.0000
Mg ×3 at 0.6708 0.8354 0.0000
Mg ×3 at 0.6656 0.8328 0.5000
Mg ×6 at 0.8269 0.1731 0.2594
Mg ×2 at 0.3333 0.6667 0.2460
W ×1 at 0.6667 0.3333 0.5000
Volume 339.4 Å³ per formula unit, formation energy 0.148 eV/atom
Same arrangement of atoms: Mg14HfFe, Mg14NbGa, Mg14ZrW, Mg14TiMn